Fe2O3 with oxides of group 5 (computed, ±2 kcal/mol)

| element | reaction | reaction energy per formula unit formed (kcal/mol) | change in volume (%) |
| --- | --- | --- | --- |
| V | V2O5 + Fe2O3 -> 2 FeVO4 | -1 | 1.9 |
| Nb | Nb2O5 + Fe2O3 -> 2 FeNbO4 | -2 | -2.6 |
| Ta | Ta2O5 + Fe2O3 -> 2 FeTaO4 | -3 | -2.2 |

* * *

FeS with sulfides of group 14 (±0.16 eV)

| element | reaction | energy per formula unit of product (eV) |
| --- | --- | --- |
| Si | SiS2 + 2 FeS ⟶ Fe2SiS4 | −0.36 |
| Ge | GeS2 + 2 FeS ⟶ Fe2GeS4 | −0.33 |
| Sn | SnS2 + 2 FeS ⟶ Fe2SnS4 | −0.13 |

* * *

Gd2O3 with oxides of the pnictogens (±10 kJ/mol)

| element | reaction | reaction energy per formula unit formed (kJ/mol) | change in volume (%) |
| --- | --- | --- | --- |
| P | P2O5 + Gd2O3 ⟶ 2 GdPO4 | −271 | −6.6 |
| As | As2O5 + Gd2O3 ⟶ 2 GdAsO4 | −197 | −11.7 |
| Sb | Sb2O5 + Gd2O3 ⟶ 2 GdSbO4 | −122 | −3.5 |

* * *

Gd2O3 with oxides of group 5 (±2 kcal/mol)

element,reaction,reaction energy per formula unit formed (kcal/mol),change in volume (%)
V,V2O5 + Gd2O3 → 2 GdVO4,-33,-1.8
Nb,Nb2O5 + Gd2O3 → 2 GdNbO4,-25,-7.0
Ta,Ta2O5 + Gd2O3 → 2 GdTaO4,-24,-6.8

* * *

Gd2O3 with oxides of group 14 (±4 kcal/mol)

| element | reaction | energy per formula unit of product (kcal/mol) |
| --- | --- | --- |
| Si | 2 SiO2 + Gd2O3 = Gd2Si2O7 | -28 |
| Ge | 2 GeO2 + Gd2O3 = Gd2Ge2O7 | -25 |
| Sn | 2 SnO2 + Gd2O3 = Gd2Sn2O7 | -26 |

* * *

Gd2O3 with oxides of the 4d metals

element,reaction,energy per formula unit of product (kcal/mol)
Zr,2 ZrO2 + Gd2O3 -> Gd2Zr2O7,-4
Mo,2 MoO2 + Gd2O3 -> Gd2Mo2O7,5
Ru,2 RuO2 + Gd2O3 -> Gd2Ru2O7,-11